## Mixtures of solids and their lowest-energy products at 0 K (computed)

ReSe2 + Fe: no products of lower energy found
2 CdO + Mo → 2 Cd + MoO2   -0.77 ± 0.1 eV
PbS + Pm2S3: no products of lower energy found
Er2Se3 + Ir: no products of lower energy found
2 HgSe + 3 Cu → 2 Hg + Cu3Se2   -0.13 ± 0.3 eV
EuBr3 + Bi → BiBr + EuBr2   -0.58 ± 0.1 eV